# Crystal structure (computed, ±0.03 eV per atom)

### Ta4FeTe4
Space group P1 (No. 1), 36 atoms in the conventional cell
Cell: a = 4.786 Å, b = 10.440 Å, c = 18.207 Å, α = 89.94 °, β = 89.96 °, γ = 89.99 °
Ta ×1 at 0.4957 0.3986 0.3880; neighbours 2 Fe at 2.50–2.69 Å, 4 Te at 2.83–2.91 Å, 6 Ta at 2.97–3.26 Å
Ta ×1 at 0.4950 0.6014 0.6119; neighbours 2 Fe at 2.50–2.69 Å, 4 Te at 2.83–2.91 Å, 6 Ta at 2.97–3.26 Å
Ta ×1 at 0.4988 0.8990 0.1115; neighbours 2 Fe at 2.58 Å, 4 Te at 2.83–2.90 Å, 6 Ta at 2.97–3.27 Å
Ta ×1 at 0.4989 0.1009 0.8885; neighbours 2 Fe at 2.58–2.60 Å, 4 Te at 2.83–2.90 Å, 6 Ta at 2.97–3.27 Å
Ta ×1 at 0.9947 0.7114 0.5379; neighbours 2 Fe at 2.52–2.70 Å, 4 Te at 2.83–2.92 Å, 6 Ta at 2.97–3.27 Å
Ta ×1 at 0.9950 0.2886 0.4621; neighbours 2 Fe at 2.52–2.70 Å, 4 Te at 2.83–2.92 Å, 6 Ta at 2.97–3.27 Å
Ta ×1 at 0.0001 0.2118 0.9624; neighbours 2 Fe at 2.51–2.70 Å, 4 Te at 2.83–2.91 Å, 6 Ta at 2.95–3.29 Å
Ta ×1 at 0.9976 0.7882 0.0376; neighbours 2 Fe at 2.52–2.70 Å, 4 Te at 2.83–2.91 Å, 6 Ta at 2.95–3.29 Å
Ta ×1 at 0.4947 0.6967 0.4413; neighbours 2 Fe at 2.52–2.71 Å, 4 Te at 2.84–2.93 Å, 6 Ta at 2.96–3.26 Å
Ta ×1 at 0.4946 0.3033 0.5587; neighbours 2 Fe at 2.52–2.71 Å, 4 Te at 2.84–2.93 Å, 6 Ta at 2.96–3.26 Å
Ta ×1 at 0.4950 0.1977 0.0590; neighbours 2 Fe at 2.49–2.75 Å, 4 Te at 2.84–2.93 Å, 6 Ta at 2.94–3.27 Å
Ta ×1 at 0.5028 0.8023 0.9410; neighbours 2 Fe at 2.48–2.75 Å, 4 Te at 2.84–2.93 Å, 6 Ta at 2.94–3.27 Å
Ta ×1 at 0.9954 0.5676 0.3798; neighbours 2 Fe at 2.50–2.69 Å, 4 Te at 2.83–2.92 Å, 6 Ta at 2.96–3.27 Å
Ta ×1 at 0.9948 0.4324 0.6202; neighbours 2 Fe at 2.51–2.69 Å, 4 Te at 2.82–2.92 Å, 6 Ta at 2.96–3.27 Å
Ta ×1 at 0.0001 0.0683 0.1202; neighbours 2 Fe at 2.49–2.70 Å, 4 Te at 2.83–2.92 Å, 6 Ta at 2.94–3.29 Å
Ta ×1 at 0.9976 0.9317 0.8798; neighbours 2 Fe at 2.49–2.70 Å, 4 Te at 2.83–2.92 Å, 6 Ta at 2.94–3.29 Å
Fe ×1 at 0.2875 0.5000 0.5000; neighbours 2 Fe at 2.39 Å, 8 Ta at 2.50–2.70 Å
Fe ×1 at 0.7495 0.0132 0.0045; neighbours 2 Fe at 2.41 Å, 8 Ta at 2.49–2.75 Å
Fe ×1 at 0.7874 0.5000 0.4999; neighbours 2 Fe at 2.39 Å, 8 Ta at 2.50–2.71 Å
Fe ×1 at 0.2490 0.9868 0.9955; neighbours 2 Fe at 2.41 Å, 8 Ta at 2.48–2.75 Å
Te ×1 at 0.9990 0.3276 0.3083; neighbours 4 Ta at 2.83–2.91 Å
Te ×1 at 0.9977 0.6725 0.6917; neighbours 4 Ta at 2.82–2.91 Å
Te ×1 at 0.9983 0.8275 0.1914; neighbours 4 Ta at 2.83–2.90 Å
Te ×1 at 0.9995 0.1725 0.8086; neighbours 4 Ta at 2.83–2.90 Å
Te ×1 at 0.4986 0.6128 0.2930; neighbours 4 Ta at 2.83–2.92 Å
Te ×1 at 0.4976 0.3872 0.7070; neighbours 4 Ta at 2.83–2.92 Å
Te ×1 at 0.5030 0.1124 0.2072; neighbours 4 Ta at 2.83–2.92 Å
Te ×1 at 0.4949 0.8876 0.7928; neighbours 4 Ta at 2.83–2.92 Å
Te ×1 at 0.4976 0.8611 0.5662; neighbours 4 Ta at 2.84–2.92 Å
Te ×1 at 0.4983 0.1389 0.4338; neighbours 4 Ta at 2.84–2.92 Å
Te ×1 at 0.5028 0.3612 0.9334; neighbours 4 Ta at 2.84–2.91 Å
Te ×1 at 0.4950 0.6388 0.0666; neighbours 4 Ta at 2.84–2.91 Å
Te ×1 at 0.0063 0.6605 0.8998; neighbours 4 Ta at 2.84–2.93 Å
Te ×1 at 0.9914 0.3395 0.1002; neighbours 4 Ta at 2.84–2.93 Å
Te ×1 at 0.9979 0.1615 0.6001; neighbours 4 Ta at 2.84–2.93 Å
Te ×1 at 0.9979 0.8385 0.3999; neighbours 4 Ta at 2.84–2.93 Å
Volume 227.4 Å³ per formula unit, formation energy -3.74 eV per formula unit